Relaxed crystal structures (computed, ±0.05 eV per atom)

### Cs5AgSi3O9
Space group P2_1/m (No. 11), 36 atoms in the conventional cell
Cell: a = 9.511 Å, b = 6.447 Å, c = 11.695 Å, β = 93.14 °
Cs ×2 at 0.1653 0.7500 0.0586; neighbours 8 O at 2.93–3.57 Å
Cs ×2 at 0.5442 0.2500 0.6172; neighbours 9 O at 3.09–3.51 Å
Cs ×2 at 0.2686 0.7500 0.6833; neighbours 8 O at 2.80–3.51 Å
Cs ×2 at 0.7665 0.7500 0.1437; neighbours 5 O at 2.77–3.46 Å
Cs ×2 at 0.0359 0.7500 0.3928; neighbours 9 O at 3.03–3.39 Å
Si ×2 at 0.6178 0.7500 0.7977; neighbours 4 O at 1.62–1.65 Å
Si ×2 at 0.9386 0.7500 0.7952; neighbours 4 O at 1.60–1.69 Å
Si ×2 at 0.2454 0.2500 0.4322; neighbours 4 O at 1.59–1.68 Å
Ag ×2 at 0.5000 0.5000 0.0000; neighbours 2 O at 2.03 Å
O ×4 at 0.7467 0.9592 0.4953; neighbours 1 Si at 1.59 Å, 5 Cs at 2.80–3.34 Å
O ×4 at 0.4635 0.4599 0.1678; neighbours 1 Si at 1.62 Å, 1 Ag at 2.03 Å, 4 Cs at 3.14–3.57 Å
O ×4 at 0.0209 0.9584 0.8303; neighbours 1 Si at 1.60 Å, 5 Cs at 2.77–3.28 Å
O ×2 at 0.7802 0.7500 0.8542; neighbours 2 Si at 1.65–1.69 Å, 3 Cs at 3.40–3.41 Å
O ×2 at 0.3773 0.2500 0.3419; neighbours 2 Si at 1.64–1.68 Å, 4 Cs at 3.34–3.51 Å
O ×2 at 0.1003 0.2500 0.3452; neighbours 2 Si at 1.66 Å, 4 Cs at 3.33–3.51 Å
Volume 358.0 Å³ per formula unit, formation energy -44.78 eV per formula unit

### CeZr2F11
Space group Ibam (No. 72), 56 atoms in the conventional cell
Cell: a = 7.760 Å, b = 10.053 Å, c = 10.987 Å
Ce ×4 at 0.5000 0.0000 0.7500; neighbours 8 F at 2.38 Å
Zr ×8 at 0.1328 0.1806 0.5000; neighbours 7 F at 2.02–2.09 Å
F ×16 at 0.2635 0.0763 0.6286; neighbours 1 Zr at 2.03 Å, 1 Ce at 2.39 Å
F ×4 at 0.0000 0.0000 0.5000; neighbours 2 Zr at 2.09 Å
F ×8 at 0.3696 0.2805 0.5000; neighbours 2 Zr at 2.08–2.09 Å
F ×16 at 0.1019 0.3139 0.6363; neighbours 1 Zr at 2.02 Å, 1 Ce at 2.38 Å
Volume 214.3 Å³ per formula unit, formation energy -57.30 eV per formula unit

### TlBaCo2O6
Space group C2 (No. 5), 40 atoms in the conventional cell
Cell: a = 4.769 Å, b = 4.769 Å, c = 24.741 Å, β = 95.45 °
Ba ×4 at 0.6602 0.2483 0.3178; neighbours 7 O at 2.52–3.57 Å
Tl ×4 at 0.7239 0.7487 0.4474; neighbours 6 O at 2.06–2.42 Å
Co ×4 at 0.5354 0.7489 0.0684; neighbours 4 O at 1.80 Å
Co ×4 at 0.3995 0.7513 0.7990; neighbours 4 O at 1.77–1.96 Å
O ×4 at 0.6294 0.0013 0.7581; neighbours 2 Co at 1.96 Å, 2 Ba at 2.52 Å
O ×4 at 0.7721 0.9992 0.0423; neighbours 2 Co at 1.80 Å
O ×4 at 0.7316 0.2486 0.4629; neighbours 5 Tl at 2.21–2.42 Å, 1 Ba at 3.57 Å
O ×4 at 0.8388 0.0010 0.1789; neighbours 2 Co at 1.77 Å
O ×4 at 0.3166 0.7485 0.6362; neighbours 1 Tl at 2.06 Å, 4 Ba at 2.64 Å
O ×4 at 0.2988 0.9990 0.0956; neighbours 2 Co at 1.81 Å
Volume 140.0 Å³ per formula unit, formation energy -11.23 eV per formula unit

### Na6Ca5TaP3S6O36
Space group Cc (No. 9), 228 atoms in the conventional cell
Cell: a = 15.637 Å, b = 9.022 Å, c = 22.576 Å, β = 90.20 °
Na ×4 at 0.6763 0.6333 0.4014; neighbours 7 O at 2.37–2.68 Å
Na ×4 at 0.9852 0.6554 0.4167; neighbours 7 O at 2.18–2.79 Å
Na ×4 at 0.8394 0.1408 0.0895; neighbours 7 O at 2.23–2.86 Å
Na ×4 at 0.5298 0.5679 0.5047; neighbours 6 O at 2.38–2.75 Å
Na ×4 at 0.6616 0.0319 0.1689; neighbours 5 O at 2.30–2.62 Å
Na ×4 at 0.8336 0.7748 0.8704; neighbours 6 O at 2.28–2.96 Å
Ca ×4 at 0.5051 0.5033 0.6559; neighbours 6 O at 2.22–2.40 Å
Ca ×4 at 0.9948 0.9718 0.3258; neighbours 7 O at 2.32–2.53 Å
Ca ×4 at 0.6592 0.9984 0.3141; neighbours 6 O at 2.25–2.52 Å
Ca ×4 at 0.6711 0.0312 0.0144; neighbours 8 O at 2.33–3.08 Å
Ca ×4 at 0.8249 0.4968 0.9921; neighbours 7 O at 2.22–2.66 Å
Ta ×4 at 0.8363 0.4913 0.6759; neighbours 6 O at 1.86–2.06 Å
P ×4 at 0.9920 0.3188 0.7580; neighbours 4 O at 1.51–1.61 Å
P ×4 at 0.8407 0.8485 0.7346; neighbours 4 O at 1.50–1.64 Å
P ×4 at 0.6899 0.3579 0.0752; neighbours 4 O at 1.50–1.60 Å
S ×4 at 0.6611 0.3564 0.7498; neighbours 4 O at 1.45–1.52 Å
S ×4 at 0.6579 0.2972 0.4181; neighbours 4 O at 1.46–1.48 Å
S ×4 at 0.5108 0.8319 0.4220; neighbours 4 O at 1.46 Å
S ×4 at 0.8168 0.8636 0.4272; neighbours 4 O at 1.46–1.49 Å
S ×4 at 0.8338 0.8127 0.0820; neighbours 4 O at 1.45–1.50 Å
S ×4 at 0.9912 0.3726 0.0825; neighbours 4 O at 1.45–1.51 Å
O ×4 at 0.5036 0.6675 0.7291; neighbours 1 P at 1.52 Å, 2 Ca at 2.22–2.52 Å
O ×4 at 0.8721 0.9316 0.6814; neighbours 1 P at 1.50 Å, 1 Na at 2.23 Å, 1 Ca at 2.25 Å
O ×4 at 0.5868 0.3420 0.7119; neighbours 1 S at 1.45 Å, 1 Ca at 2.31 Å
O ×4 at 0.9765 0.7108 0.3229; neighbours 1 P at 1.51 Å, 1 Na at 2.18 Å, 1 Ca at 2.37 Å
O ×4 at 0.6408 0.5597 0.3035; neighbours 1 S at 1.46 Å, 1 Na at 2.37 Å, 1 Ca at 2.47 Å
O ×4 at 0.9015 0.1474 0.2870; neighbours 1 P at 1.51 Å, 1 Na at 2.28 Å, 1 Ca at 2.32 Å
O ×4 at 0.6737 0.2141 0.3635; neighbours 1 S at 1.46 Å, 1 Ca at 2.25 Å, 1 Na at 2.51 Å
O ×4 at 0.5570 0.9343 0.3833; neighbours 1 S at 1.46 Å, 1 Ca at 2.31 Å, 1 Na at 2.41 Å
O ×4 at 0.7283 0.8854 0.4046; neighbours 1 S at 1.49 Å, 1 Na at 2.42 Å, 2 Ca at 2.52–2.74 Å
O ×4 at 0.6464 0.8044 0.9679; neighbours 1 S at 1.46 Å, 1 Ca at 2.33 Å, 1 Na at 2.79 Å
O ×4 at 0.8173 0.0904 0.9898; neighbours 1 S at 1.47 Å, 1 Na at 2.32 Å, 1 Ca at 2.41 Å
O ×4 at 0.5494 0.1658 0.9817; neighbours 1 S at 1.47 Å, 1 Ca at 2.37 Å, 1 Na at 2.48 Å
O ×4 at 0.8250 0.7261 0.0283; neighbours 1 S at 1.45 Å, 1 Ca at 2.22 Å
O ×4 at 0.6999 0.3682 0.0079; neighbours 1 P at 1.53 Å, 2 Ca at 2.30–3.08 Å, 2 Na at 2.43–2.72 Å
O ×4 at 0.9533 0.3970 0.0238; neighbours 1 S at 1.47 Å, 1 Ca at 2.31 Å, 1 Na at 2.52 Å
O ×4 at 0.8338 0.2879 0.6346; neighbours 1 S at 1.50 Å, 1 Ta at 2.06 Å
O ×4 at 0.9410 0.5361 0.6265; neighbours 1 S at 1.51 Å, 1 Ta at 2.02 Å
O ×4 at 0.7739 0.5648 0.6016; neighbours 1 P at 1.60 Å, 1 Ta at 2.05 Å, 1 Ca at 2.66 Å, 1 Na at 2.86 Å
O ×4 at 0.9155 0.1065 0.5809; neighbours 1 S at 1.47 Å, 1 Ca at 2.38 Å, 2 Na at 2.51–2.54 Å
O ×4 at 0.9827 0.7831 0.5979; neighbours 1 S at 1.45 Å, 1 Na at 2.35 Å, 1 Ca at 2.40 Å
O ×4 at 0.6106 0.5615 0.5944; neighbours 1 P at 1.50 Å, 1 Ca at 2.22 Å, 1 Na at 2.38 Å
O ×4 at 0.5798 0.3892 0.4126; neighbours 1 S at 1.48 Å, 1 Ca at 2.48 Å, 3 Na at 2.58–2.75 Å
O ×4 at 0.5161 0.6786 0.3997; neighbours 1 S at 1.47 Å, 1 Ca at 2.53 Å, 3 Na at 2.54–2.96 Å
O ×4 at 0.8765 0.9554 0.3934; neighbours 1 S at 1.46 Å, 1 Ca at 2.41 Å, 1 Na at 2.58 Å
O ×4 at 0.5625 0.0722 0.2448; neighbours 1 P at 1.51 Å, 1 Ca at 2.27 Å, 1 Na at 2.34 Å
O ×4 at 0.6991 0.7860 0.2640; neighbours 1 S at 1.45 Å, 1 Ca at 2.31 Å
O ×4 at 0.7501 0.1140 0.2510; neighbours 1 P at 1.50 Å, 1 Ca at 2.27 Å, 1 Na at 2.42 Å
O ×4 at 0.7621 0.9148 0.0887; neighbours 1 S at 1.46 Å, 2 Na at 2.37–2.62 Å, 1 Ca at 2.43 Å
O ×4 at 0.6933 0.1962 0.0940; neighbours 1 P at 1.52 Å, 2 Na at 2.30–2.34 Å, 1 Ca at 2.36 Å
O ×4 at 0.5785 0.9254 0.0858; neighbours 1 S at 1.45 Å, 1 Ca at 2.37 Å, 1 Na at 2.47 Å
O ×4 at 0.7325 0.6049 0.9259; neighbours 1 S at 1.47 Å, 1 Ca at 2.29 Å, 2 Na at 2.39–2.54 Å
O ×4 at 0.8390 0.2947 0.9224; neighbours 1 S at 1.47 Å, 2 Na at 2.33–2.67 Å, 1 Ca at 2.42 Å
O ×4 at 0.9210 0.6191 0.9246; neighbours 1 S at 1.47 Å, 2 Na at 2.31–2.68 Å, 1 Ca at 2.41 Å
O ×4 at 0.9069 0.3940 0.7310; neighbours 1 P at 1.61 Å, 1 Ta at 1.88 Å
O ×4 at 0.8383 0.6763 0.7119; neighbours 1 P at 1.64 Å, 1 Ta at 1.86 Å
O ×4 at 0.7276 0.4447 0.7156; neighbours 1 S at 1.52 Å, 1 Ta at 1.97 Å
Volume 796.3 Å³ per formula unit, formation energy -140.01 eV per formula unit

### LuFe10Si2
Space group Immm (No. 71), 26 atoms in the conventional cell
Cell: a = 4.744 Å, b = 8.259 Å, c = 8.332 Å
Lu ×2 at 0.0000 0.5000 0.5000; neighbours 16 Fe at 2.93–3.16 Å, 4 Si at 3.05 Å
Fe ×4 at 0.5000 0.0000 0.3603; neighbours 11 Fe at 2.33–2.90 Å, 2 Si at 2.61 Å, 1 Lu at 3.00 Å
Fe ×4 at 0.0000 0.8542 0.5000; neighbours 11 Fe at 2.41–2.90 Å, 2 Si at 2.55 Å, 1 Lu at 2.93 Å
Fe ×4 at 0.5000 0.2920 0.5000; neighbours 9 Fe at 2.42–3.44 Å, 2 Si at 2.58 Å, 2 Lu at 2.93 Å
Fe ×8 at 0.2500 0.2500 0.7500; neighbours 8 Fe at 2.37–2.55 Å, 2 Si at 2.39 Å, 2 Lu at 3.16 Å
Si ×4 at 0.0000 0.0000 0.7697; neighbours 10 Fe at 2.39–2.61 Å, 2 Lu at 3.05 Å
Volume 163.2 Å³ per formula unit, formation energy -2.54 eV per formula unit

### Mg13Ir3
Space group R-3c (No. 167), 96 atoms in the conventional cell
Cell: a = 15.987 Å, c = 8.435 Å
Mg ×18 at 0.5000 0.5000 0.5000; neighbours 2 Ir at 2.70 Å, 10 Mg at 2.95–3.21 Å
Mg ×18 at 0.2958 0.3333 0.5833; neighbours 2 Ir at 2.70 Å, 8 Mg at 2.95–3.09 Å
Mg ×6 at 0.6667 0.3333 0.5833; neighbours 3 Ir at 2.78 Å, 6 Mg at 2.95 Å
Mg ×36 at 0.4919 0.1911 0.9113; neighbours 3 Ir at 2.69–3.40 Å, 8 Mg at 2.89–3.21 Å
Ir ×18 at 0.1737 0.1737 0.7500; neighbours 11 Mg at 2.69–3.40 Å
Volume 311.2 Å³ per formula unit, formation energy -3.44 eV per formula unit

### Ba2MnNbO6
Space group C2/c (No. 15), 40 atoms in the conventional cell
Cell: a = 9.776 Å, b = 5.779 Å, c = 9.800 Å, β = 107.88 °
Ba ×8 at 0.6249 0.7576 0.6253; neighbours 12 O at 2.76–2.95 Å
Mn ×4 at 0.2500 0.2500 0.0000; neighbours 6 O at 1.95–2.22 Å
Nb ×4 at 0.5000 0.2612 0.7500; neighbours 6 O at 1.91–2.07 Å
O ×8 at 0.8736 0.0200 0.6270; neighbours 1 Mn at 1.96 Å, 1 Nb at 2.07 Å, 4 Ba at 2.78–2.95 Å
O ×8 at 0.8811 0.4671 0.1294; neighbours 1 Nb at 1.91 Å, 1 Mn at 2.22 Å, 4 Ba at 2.76–2.90 Å
O ×8 at 0.3734 0.2661 0.8767; neighbours 1 Mn at 1.95 Å, 1 Nb at 2.00 Å, 4 Ba at 2.84–2.94 Å
Volume 131.7 Å³ per formula unit, formation energy -29.86 eV per formula unit

### KLaW2O8
Space group C2/m (No. 12), 48 atoms in the conventional cell
Cell: a = 10.298 Å, b = 10.875 Å, c = 7.547 Å, β = 126.48 °
K ×4 at 0.3091 0.0000 0.4730; neighbours 8 O at 2.57–2.98 Å
La ×4 at 0.5000 0.1960 0.0000; neighbours 8 O at 2.47–2.56 Å
W ×4 at 0.7982 0.0000 0.0557; neighbours 6 O at 1.78–2.15 Å
W ×4 at 0.5000 0.3373 0.5000; neighbours 6 O at 1.77–2.19 Å
O ×8 at 0.7821 0.1243 0.2631; neighbours 2 W at 1.91–2.15 Å, 1 La at 2.48 Å, 1 K at 2.98 Å
O ×8 at 0.5474 0.2378 0.3603; neighbours 1 W at 1.77 Å, 1 La at 2.50 Å, 1 K at 2.87 Å
O ×8 at 0.1720 0.8743 0.0665; neighbours 1 W at 1.78 Å, 1 La at 2.47 Å, 1 K at 2.85 Å
O ×4 at 0.0151 0.0000 0.3419; neighbours 3 W at 1.98–2.19 Å, 1 K at 2.57 Å
O ×4 at 0.4238 0.0000 0.1059; neighbours 1 W at 1.84 Å, 2 La at 2.56 Å, 1 K at 2.70 Å
Volume 169.9 Å³ per formula unit, formation energy -32.75 eV per formula unit